## Relaxed crystal structures (calculated, from a machine-learned potential, ±5 kJ/mol per atom)

### HoIO
Space group P4/nmm (No. 129), 6 atoms in the conventional cell, origin choice 2
Cell: a = 3.898 Å, c = 9.107 Å
Ho ×2 at 0.7500 0.7500 0.8802; neighbours 4 O at 2.23 Å, 5 I at 3.32–4.03 Å
I ×2 at 0.7500 0.7500 0.3230; neighbours 5 Ho at 3.32–4.03 Å
O ×2 at 0.7500 0.2500 0.0000; neighbours 4 Ho at 2.23 Å
Volume 69.2 Å³ per formula unit, formation energy -875 kJ/mol

### HoSeI
Space group Pmmn (No. 59), 6 atoms in the conventional cell, origin choice 2
Cell: a = 3.860 Å, b = 4.149 Å, c = 11.411 Å
Ho ×2 at 0.7500 0.2500 0.8392; neighbours 5 Se at 2.92 Å, 2 I at 3.02 Å
Se ×2 at 0.7500 0.2500 0.0950; neighbours 5 Ho at 2.92 Å
I ×2 at 0.2500 0.2500 0.6354; neighbours 2 Ho at 3.02 Å
Volume 91.4 Å³ per formula unit, formation energy -547 kJ/mol

### Ho3In
Space group P6_3/mmc (No. 194), 8 atoms in the conventional cell
Cell: a = 6.760 Å, c = 5.472 Å
Ho ×6 at 0.8298 0.1702 0.7500; neighbours 12 Ho at 3.31–4.73 Å, 4 In at 3.34–3.38 Å
In ×2 at 0.6667 0.3333 0.2500; neighbours 12 Ho at 3.34–3.38 Å
Volume 108.3 Å³ per formula unit, formation energy -135 kJ/mol

### LiHoIn2
Space group Fm-3m (No. 225), 16 atoms in the conventional cell
Cell: a = 7.129 Å
Li ×4 at 0.5000 0.0000 0.5000; neighbours 8 In at 3.09 Å, 6 Ho at 3.56 Å
Ho ×4 at 0.5000 0.0000 0.0000; neighbours 8 In at 3.09 Å, 6 Li at 3.56 Å
In ×8 at 0.7500 0.2500 0.7500; neighbours 4 Ho at 3.09 Å, 4 Li at 3.09 Å
Volume 90.6 Å³ per formula unit, formation energy -170 kJ/mol

### HoLuIn2
Space group Fm-3m (No. 225), 16 atoms in the conventional cell
Cell: a = 7.352 Å
Ho ×4 at 0.0000 0.0000 0.5000; neighbours 8 In at 3.18 Å, 6 Lu at 3.68 Å
Lu ×4 at 0.5000 0.0000 0.5000; neighbours 8 In at 3.18 Å, 6 Ho at 3.68 Å
In ×8 at 0.2500 0.7500 0.7500; neighbours 4 Lu at 3.18 Å, 4 Ho at 3.18 Å
Volume 99.3 Å³ per formula unit, formation energy -209 kJ/mol

### NdHoIn2
Space group Fm-3m (No. 225), 16 atoms in the conventional cell
Cell: a = 7.517 Å
Nd ×4 at 0.0000 0.0000 0.0000; neighbours 8 In at 3.25 Å, 6 Ho at 3.76 Å
Ho ×4 at 0.0000 0.5000 0.0000; neighbours 8 In at 3.25 Å, 6 Nd at 3.76 Å
In ×8 at 0.7500 0.2500 0.7500; neighbours 4 Ho at 3.25 Å, 4 Nd at 3.25 Å
Volume 106.2 Å³ per formula unit, formation energy -234 kJ/mol

### Ho10Ni9In20
Space group P4/nmm (No. 129), 78 atoms in the conventional cell, origin choice 2
Cell: a = 13.194 Å, c = 9.038 Å
Ho ×2 at 0.2500 0.2500 0.3629; neighbours 4 Ni at 2.97 Å, 8 In at 3.21–3.28 Å, 6 Ho at 3.89–4.78 Å
Ho ×2 at 0.2500 0.2500 0.8336; neighbours 4 Ni at 2.97 Å, 8 In at 3.22–3.30 Å, 6 Ho at 3.71–4.78 Å
Ho ×8 at 0.5277 0.2500 0.7671; neighbours 4 Ni at 2.86–3.61 Å, 9 In at 3.05–3.31 Å, 3 Ho at 3.71–3.93 Å
Ho ×8 at 0.4534 0.4534 0.2692; neighbours 4 Ni at 2.98–3.48 Å, 10 In at 3.14–3.60 Å, 4 Ho at 3.89–4.52 Å
In ×8 at 0.0955 0.5955 0.0000; neighbours 3 Ni at 2.67–2.88 Å, 4 In at 2.98–3.23 Å, 4 Ho at 3.06–3.14 Å
In ×8 at 0.6207 0.1207 0.5000; neighbours 2 Ni at 2.72 Å, 6 In at 2.95–3.41 Å, 4 Ho at 3.19 Å
In ×8 at 0.0832 0.2500 0.0931; neighbours 3 Ni at 2.72–2.94 Å, 5 In at 3.11–3.23 Å, 5 Ho at 3.16–3.29 Å
In ×8 at 0.8664 0.2500 0.2342; neighbours 2 Ni at 2.62–2.64 Å, 6 In at 2.95–3.13 Å, 4 Ho at 3.31–3.60 Å
In ×8 at 0.3823 0.3823 0.5906; neighbours 3 Ni at 2.68–2.81 Å, 6 Ho at 3.05–3.32 Å, 4 In at 3.25–3.49 Å
Ni ×2 at 0.7500 0.2500 0.0000; neighbours 8 In at 2.62–2.88 Å, 4 Ho at 3.61 Å
Ni ×8 at 0.0268 0.2500 0.4082; neighbours 6 In at 2.64–2.94 Å, 4 Ho at 2.97–3.32 Å
Ni ×8 at 0.5939 0.5939 0.1028; neighbours 5 In at 2.67–2.81 Å, 5 Ho at 2.86–3.48 Å
Volume 786.7 Å³ per formula unit, formation energy -2147 kJ/mol

### HoNi4In
Space group F-43m (No. 216), 24 atoms in the conventional cell
Cell: a = 6.988 Å
Ho ×4 at 0.0000 0.0000 0.0000; neighbours 12 Ni at 2.90 Å, 4 In at 3.03 Å
In ×4 at 0.7500 0.7500 0.2500; neighbours 12 Ni at 2.90 Å, 4 Ho at 3.03 Å
Ni ×16 at 0.6241 0.3759 0.3759; neighbours 6 Ni at 2.45–2.49 Å, 3 In at 2.90 Å, 3 Ho at 2.90 Å
Volume 85.3 Å³ per formula unit, formation energy -253 kJ/mol